## Crystal structures (computed, ±5 kJ/mol per atom)

### LiV4P3O12
Space group I-42d (No. 122), 80 atoms in the conventional cell
Cell: a = 6.704 Å, c = 18.422 Å
Li ×4 at 0.5000 0.0000 0.7500; neighbours 4 O at 2.18 Å
V ×8 at 0.2448 0.2500 0.6250; neighbours 6 O at 2.06–2.13 Å
V ×8 at 0.5000 0.5000 0.7767; neighbours 6 O at 2.12–2.19 Å
P ×4 at 0.0000 0.0000 0.5000; neighbours 4 O at 1.53 Å
P ×8 at 0.3526 0.7500 0.6250; neighbours 4 O at 1.53–1.56 Å
O ×16 at 0.0443 0.1904 0.5433; neighbours 1 P at 1.53 Å, 2 V at 2.06–2.12 Å
O ×16 at 0.2346 0.5619 0.6064; neighbours 1 P at 1.53 Å, 2 V at 2.12–2.19 Å
O ×16 at 0.5041 0.2177 0.5590; neighbours 1 P at 1.56 Å, 2 V at 2.13–2.15 Å, 1 Li at 2.18 Å
Volume 207.0 Å³ per formula unit, formation energy -4782 kJ/mol

### Ge2C2S3F6
Space group Fd-3m (No. 227), 208 atoms in the conventional cell, origin choice 2
Cell: a = 15.532 Å
Ge ×32 at 0.4518 0.2982 0.4518; neighbours 1 C at 2.00 Å, 3 S at 2.21 Å
C ×32 at 0.5261 0.2239 0.5261; neighbours 3 F at 1.34 Å, 1 Ge at 2.00 Å
S ×48 at 0.3750 0.3750 0.5437; neighbours 2 Ge at 2.21 Å
F ×96 at 0.6094 0.7389 0.0111; neighbours 1 C at 1.34 Å
Volume 234.2 Å³ per formula unit, formation energy -1466 kJ/mol

### Na3N
Space group Fm-3m (No. 225), 16 atoms in the conventional cell
Cell: a = 6.135 Å
Na ×4 at 0.5000 0.0000 0.5000; neighbours 6 N at 3.07 Å
Na ×8 at 0.2500 0.7500 0.7500; neighbours 4 N at 2.66 Å
N ×4 at 0.0000 0.0000 0.5000; neighbours 14 Na at 2.66–3.07 Å
Volume 57.7 Å³ per formula unit, formation energy 159 kJ/mol

### TiNi2Ga
Space group Fm-3m (No. 225), 16 atoms in the conventional cell
Cell: a = 5.859 Å
Ti ×4 at 0.5000 0.5000 0.5000; neighbours 8 Ni at 2.54 Å, 6 Ga at 2.93 Å
Ga ×4 at 0.5000 0.0000 0.5000; neighbours 8 Ni at 2.54 Å, 6 Ti at 2.93 Å
Ni ×8 at 0.2500 0.2500 0.2500; neighbours 4 Ga at 2.54 Å, 4 Ti at 2.54 Å, 6 Ni at 2.93 Å
Volume 50.3 Å³ per formula unit, formation energy -226 kJ/mol


## Crystal structures (±0.05 eV per atom)

### ScInP2
Space group P-4m2 (No. 115), 4 atoms in the conventional cell
Cell: a = 4.167 Å, c = 5.897 Å
Sc ×1 at 0.0000 0.0000 0.5000; neighbours 4 P at 2.55 Å, 4 Sc at 4.17 Å
In ×1 at 0.5000 0.5000 0.0000; neighbours 4 P at 2.55 Å
P ×2 at 0.0000 0.5000 0.7495; neighbours 2 Sc at 2.55 Å, 2 In at 2.55 Å
Volume 102.4 Å³ per formula unit, formation energy -2.59 eV per formula unit

### Li3Co2Fe2O8
Space group C2/m (No. 12), 30 atoms in the conventional cell
Cell: a = 9.841 Å, b = 5.830 Å, c = 5.689 Å, β = 124.65 °
Li ×4 at 0.7500 0.2500 0.5000; neighbours 6 O at 2.05–2.08 Å
Li ×2 at 0.0000 0.5000 0.5000; neighbours 6 O at 2.11–2.16 Å
Fe ×4 at 0.2500 0.7500 0.0000; neighbours 6 O at 2.00 Å
Co ×2 at 0.0000 0.0000 0.5000; neighbours 6 O at 1.88 Å
Co ×2 at 0.0000 0.0000 0.0000; neighbours 6 O at 1.93 Å
O ×4 at 0.2603 0.5000 0.7705; neighbours 1 Co at 1.94 Å, 2 Fe at 2.00 Å, 3 Li at 2.08–2.11 Å
O ×8 at 0.0027 0.7818 0.7478; neighbours 2 Co at 1.89–1.93 Å, 1 Fe at 2.01 Å, 2 Li at 2.05–2.16 Å
O ×4 at 0.2685 0.5000 0.2602; neighbours 1 Co at 1.88 Å, 2 Fe at 2.01 Å, 2 Li at 2.07 Å
Volume 134.3 Å³ per formula unit, formation energy -25.32 eV per formula unit

### LiCaRh
Space group F-43m (No. 216), 12 atoms in the conventional cell
Cell: a = 6.166 Å
Li ×4 at 0.7500 0.7500 0.2500; neighbours 4 Ca at 2.67 Å, 4 Rh at 2.67 Å
Ca ×4 at 0.0000 0.5000 0.0000; neighbours 4 Li at 2.67 Å, 6 Rh at 3.08 Å, 12 Ca at 4.36 Å
Rh ×4 at 0.5000 0.0000 0.5000; neighbours 4 Li at 2.67 Å, 6 Ca at 3.08 Å
Volume 58.6 Å³ per formula unit, formation energy 0.69 eV per formula unit
Same arrangement of atoms: HoNiSb, CsRbAs, ZrIrAs, WFeSi

### HoHg3
Space group P6_3/mmc (No. 194), 8 atoms in the conventional cell
Cell: a = 6.479 Å, c = 4.872 Å
Ho ×2 at 0.3333 0.6667 0.7500; neighbours 12 Hg at 3.08–3.24 Å, 6 Ho at 4.46 Å
Hg ×6 at 0.1648 0.3295 0.2500; neighbours 8 Hg at 3.06–3.28 Å, 4 Ho at 3.08–3.24 Å
Volume 88.6 Å³ per formula unit, formation energy -2.05 eV per formula unit
Same arrangement of atoms: DyHg3, LaTb3

### Li2CuCrP2O8
Space group P2_1/m (No. 11), 28 atoms in the conventional cell
Cell: a = 4.671 Å, b = 5.892 Å, c = 10.181 Å, β = 90.92 °
Li ×2 at 0.0000 0.0000 0.5000; neighbours 6 O at 2.04–2.13 Å
Li ×2 at 0.5000 0.0000 0.0000; neighbours 6 O at 2.04–2.31 Å
Cr ×2 at 0.5135 0.2500 0.7161; neighbours 6 O at 1.96–2.05 Å
Cu ×2 at 0.0323 0.7500 0.7845; neighbours 6 O at 2.06–2.37 Å
P ×2 at 0.5737 0.7500 0.5866; neighbours 4 O at 1.50–1.57 Å
P ×2 at 0.0987 0.2500 0.8923; neighbours 4 O at 1.52–1.56 Å
O ×2 at 0.2867 0.2500 0.5526; neighbours 1 P at 1.57 Å, 1 Cr at 1.96 Å, 2 Li at 2.06 Å
O ×2 at 0.2528 0.7500 0.5785; neighbours 1 P at 1.50 Å, 2 Li at 2.04 Å, 1 Cu at 2.35 Å
O ×4 at 0.7024 0.9632 0.6554; neighbours 1 P at 1.55 Å, 1 Cr at 2.01 Å, 1 Li at 2.13 Å, 1 Cu at 2.37 Å
O ×4 at 0.2482 0.4500 0.8202; neighbours 1 P at 1.56 Å, 1 Cr at 2.02 Å, 1 Cu at 2.06 Å, 1 Li at 2.18 Å
O ×2 at 0.7726 0.2500 0.8804; neighbours 1 P at 1.53 Å, 1 Cr at 2.05 Å, 2 Li at 2.31 Å
O ×2 at 0.7925 0.7500 0.9665; neighbours 1 P at 1.52 Å, 2 Li at 2.04 Å, 1 Cu at 2.18 Å
Volume 140.1 Å³ per formula unit, formation energy -32.53 eV per formula unit

### Na2W2O7
Space group Cmce (No. 64), 88 atoms in the conventional cell
Cell: a = 7.199 Å, b = 11.820 Å, c = 14.671 Å
Na ×8 at 0.5000 0.8270 0.8441; neighbours 6 O at 2.35–2.55 Å
Na ×8 at 0.2477 0.0000 0.5000; neighbours 6 O at 2.36–2.43 Å
W ×8 at 0.2500 0.0868 0.7500; neighbours 6 O at 1.74–2.25 Å
W ×8 at 0.5000 0.7523 0.0851; neighbours 4 O at 1.75–1.80 Å
O ×8 at 0.5000 0.3778 0.9713; neighbours 1 W at 1.75 Å, 2 Na at 2.36 Å
O ×8 at 0.5000 0.6395 0.5019; neighbours 1 W at 1.77 Å, 3 Na at 2.35–2.43 Å
O ×16 at 0.2003 0.0056 0.3389; neighbours 1 W at 1.74 Å, 2 Na at 2.39–2.45 Å
O ×16 at 0.7028 0.7660 0.1560; neighbours 2 W at 1.80–2.25 Å, 1 Na at 2.41 Å
O ×8 at 0.5000 0.6258 0.7822; neighbours 2 W at 1.92 Å, 1 Na at 2.55 Å
Volume 156.0 Å³ per formula unit, formation energy -25.08 eV per formula unit

### CrPO5
Space group P-1 (No. 2), 28 atoms in the conventional cell
Cell: a = 5.160 Å, b = 7.937 Å, c = 9.387 Å, α = 92.43 °, β = 103.53 °, γ = 90.52 °
Cr ×2 at 0.8175 0.6896 0.5985; neighbours 5 O at 1.55–2.54 Å
Cr ×2 at 0.7682 0.7474 0.0704; neighbours 6 O at 1.85–1.92 Å
P ×2 at 0.1698 0.8666 0.8661; neighbours 4 O at 1.49–1.58 Å
P ×2 at 0.6745 0.4382 0.8224; neighbours 4 O at 1.51–1.58 Å
O ×2 at 0.1276 0.7561 0.7186; neighbours 1 P at 1.58 Å, 1 Cr at 1.79 Å
O ×2 at 0.9235 0.8392 0.9252; neighbours 1 P at 1.52 Å, 1 Cr at 1.90 Å
O ×2 at 0.6666 0.8511 0.5414; neighbours 1 Cr at 1.55 Å
O ×2 at 0.4254 0.8144 0.9637; neighbours 1 P at 1.49 Å, 1 Cr at 1.91 Å
O ×2 at 0.8224 0.9502 0.1793; neighbours 1 P at 1.54 Å, 1 Cr at 1.85 Å
O ×2 at 0.6351 0.5618 0.6922; neighbours 1 P at 1.58 Å, 1 Cr at 1.77 Å
O ×2 at 0.9143 0.5600 0.4611; neighbours 1 O at 1.41 Å, 2 Cr at 1.78–2.54 Å
O ×2 at 0.5957 0.6518 0.2051; neighbours 1 P at 1.52 Å, 1 Cr at 1.89 Å
O ×2 at 0.7373 0.5398 0.9676; neighbours 1 P at 1.52 Å, 1 Cr at 1.86 Å
O ×2 at 0.8965 0.3199 0.8109; neighbours 1 P at 1.51 Å, 1 Cr at 1.92 Å
Volume 93.3 Å³ per formula unit, formation energy -13.86 eV per formula unit

### Mg6CuSiO8
Space group Cm (No. 8), 32 atoms in the conventional cell
Cell: a = 5.962 Å, b = 6.178 Å, c = 8.386 Å, β = 90.06 °
Mg ×2 at 0.0016 0.0000 0.5001; neighbours 6 O at 2.02–2.15 Å
Mg ×2 at 0.4987 0.0000 0.5031; neighbours 6 O at 2.02–2.22 Å
Mg ×4 at 0.7519 0.2447 0.7503; neighbours 6 O at 2.11–2.18 Å
Mg ×4 at 0.7509 0.2465 0.2514; neighbours 6 O at 2.05–2.17 Å
Cu ×2 at 0.1127 0.0000 0.9963; neighbours 4 O at 1.90–2.30 Å
Si ×2 at 0.5128 0.0000 0.0171; neighbours 3 O at 1.63–1.86 Å
O ×2 at 0.9990 0.0000 0.7412; neighbours 5 Mg at 2.02–2.18 Å, 1 Cu at 2.24 Å
O ×2 at 0.9981 0.0000 0.2584; neighbours 5 Mg at 2.03–2.17 Å, 1 Cu at 2.30 Å
O ×2 at 0.4991 0.0000 0.7441; neighbours 5 Mg at 2.02–2.16 Å
O ×2 at 0.4979 0.0000 0.2389; neighbours 1 Si at 1.86 Å, 5 Mg at 2.15–2.22 Å
O ×4 at 0.6876 0.2013 0.0027; neighbours 1 Si at 1.63 Å, 1 Cu at 1.90 Å, 2 Mg at 2.14–2.17 Å
O ×4 at 0.7498 0.2495 0.4959; neighbours 6 Mg at 2.05–2.15 Å
Volume 154.4 Å³ per formula unit, formation energy -41.66 eV per formula unit